Crystal structures (calculated, machine-learned potential, ±3 kJ/mol per atom)

CsK2AuO2
Space group Pnma (No. 62), 24 atoms in the conventional cell
Cell: a = 12.431 Å, b = 7.229 Å, c = 6.218 Å
Cs ×4 at 0.0957 0.7500 0.1789
K ×8 at 0.3610 0.9989 0.1442
Au ×4 at 0.3774 0.7500 0.6784
O ×4 at 0.9821 0.7500 0.5773
O ×4 at 0.7260 0.2500 0.5678
Volume 139.7 Å³ per formula unit, formation energy -670 kJ/mol

---

CsWF7
Space group Pa-3 (No. 205), 72 atoms in the conventional cell
Cell: a = 10.480 Å
Cs ×4 at 0.5000 0.5000 0.5000
Cs ×4 at 0.0000 0.5000 0.5000
W ×8 at 0.7772 0.2228 0.7228
F ×8 at 0.6741 0.3259 0.8259
F ×24 at 0.9330 0.1352 0.7552
F ×24 at 0.6433 0.2687 0.6150
Volume 143.9 Å³ per formula unit, formation energy -2467 kJ/mol
Same arrangement of atoms: BaTaF7, CsMoF7

---

NaBi5O8
Space group P-1 (No. 2), 28 atoms in the conventional cell
Cell: a = 7.219 Å, b = 7.284 Å, c = 10.227 Å, α = 70.88 °, β = 73.02 °, γ = 81.13 °
Na ×2 at 0.7428 0.4029 0.9587
Bi ×2 at 0.7542 0.9015 0.9696
Bi ×2 at 0.5400 0.8226 0.7262
Bi ×2 at 0.5336 0.3842 0.6796
Bi ×2 at 0.1142 0.7457 0.6575
Bi ×2 at 0.0555 0.2765 0.6443
O ×2 at 0.4898 0.8962 0.9206
O ×2 at 0.8369 0.7458 0.8112
O ×2 at 0.8197 0.1717 0.8240
O ×2 at 0.5092 0.5318 0.8349
O ×2 at 0.2218 0.8467 0.7869
O ×2 at 0.1260 0.4403 0.7543
O ×2 at 0.8255 0.4671 0.5766
O ×2 at 0.4493 0.6619 0.5594
Volume 242.4 Å³ per formula unit, formation energy -1688 kJ/mol

---

Ba4Hf3S10
Space group I4/mmm (No. 139), 34 atoms in the conventional cell
Cell: a = 4.952 Å, c = 35.299 Å
Ba ×4 at 0.0000 0.0000 0.4323
Ba ×4 at 0.0000 0.0000 0.3003
Hf ×2 at 0.5000 0.5000 0.5000
Hf ×4 at 0.5000 0.5000 0.3572
S ×4 at 0.5000 0.5000 0.4296
S ×4 at 0.5000 0.5000 0.2871
S ×4 at 0.5000 0.0000 0.5000
S ×8 at 0.5000 0.0000 0.3613
Volume 432.8 Å³ per formula unit, formation energy -3552 kJ/mol
Same arrangement of atoms: Ni3La4O10, Sr4Ir3O10, Sr4Ti3O10, Eu4Ti3O10